Relaxed crystal structures (calculated, machine-learned potential, ±0.03 eV/atom)

### PbFeBiTiO6
Space group Imm2 (No. 44), 20 atoms in the conventional cell
Cell: a = 5.392 Å, b = 5.396 Å, c = 8.940 Å
Ti ×2 at 0.5000 0.5000 0.2854
Fe ×2 at 0.0000 0.0000 0.2646
Bi ×2 at 0.0000 0.5000 0.4771
Pb ×2 at 0.0000 0.5000 0.0095
O ×8 at 0.2433 0.2543 0.3352
O ×2 at 0.5000 0.5000 0.0915
O ×2 at 0.0000 0.0000 0.0612
Volume 130.0 Å³ per formula unit, formation energy -1.941 eV/atom

### Fe2BiSbO7
Space group Imma (No. 74), 44 atoms in the conventional cell
Cell: a = 7.149 Å, b = 7.306 Å, c = 10.204 Å
Fe ×4 at 0.0000 0.5000 0.0000
Fe ×4 at 0.7500 0.7500 0.2500
Bi ×4 at 0.5000 0.0000 0.0000
Sb ×4 at 0.7500 0.7500 0.7500
O ×4 at 0.0000 0.7500 0.8108
O ×4 at 0.5000 0.2500 0.8999
O ×16 at 0.7221 0.4477 0.1223
O ×4 at 0.0000 0.7500 0.1160
Volume 133.2 Å³ per formula unit, formation energy -1.199 eV/atom

### Fe2BiSi2O9
Space group P1 (No. 1), 14 atoms in the conventional cell
Cell: a = 5.135 Å, b = 5.175 Å, c = 7.700 Å, α = 95.31 °, β = 96.21 °, γ = 119.27 °
Fe ×1 at 0.6479 0.3301 0.9987
Fe ×1 at 0.3292 0.6615 0.0094
Si ×1 at 0.8670 0.5281 0.6361
Si ×1 at 0.5280 0.8723 0.6385
Bi ×1 at 0.0765 0.0800 0.2790
O ×1 at 0.0145 0.3772 0.1320
O ×1 at 0.3859 0.0357 0.1388
O ×1 at 0.6883 0.6822 0.1464
O ×1 at 0.9487 0.5678 0.8467
O ×1 at 0.5766 0.9447 0.8494
O ×1 at 0.3572 0.3277 0.8666
O ×1 at 0.1709 0.6803 0.5489
O ×1 at 0.6754 0.1741 0.5493
O ×1 at 0.6718 0.6762 0.5662
Volume 174.9 Å³ per formula unit, formation energy -2.135 eV/atom